Relaxed crystal structures (calculated, machine-learned potential, ±0.03 eV per atom)

### MgSiO3
Space group Pna2_1 (No. 33), 40 atoms in the conventional cell
Cell: a = 5.180 Å, b = 8.794 Å, c = 9.118 Å
Mg ×4 at 0.2805 0.8470 0.0021; neighbours 6 O at 1.99–2.15 Å
Mg ×4 at 0.7803 0.0083 0.9976; neighbours 5 O at 1.98–2.23 Å
Si ×4 at 0.1282 0.6609 0.2986; neighbours 4 O at 1.59–1.66 Å
Si ×4 at 0.9317 0.8383 0.7033; neighbours 4 O at 1.58–1.66 Å
O ×4 at 0.1173 0.6593 0.1214; neighbours 1 Si at 1.62 Å, 3 Mg at 2.04–2.15 Å
O ×4 at 0.9400 0.8366 0.8796; neighbours 1 Si at 1.61 Å, 3 Mg at 2.03–2.13 Å
O ×4 at 0.0390 0.5089 0.3791; neighbours 1 Si at 1.59 Å, 2 Mg at 1.98–2.04 Å
O ×4 at 0.8991 0.9964 0.6228; neighbours 1 Si at 1.58 Å, 2 Mg at 1.99–2.02 Å
O ×4 at 0.4233 0.7055 0.3538; neighbours 2 Si at 1.66 Å
O ×4 at 0.7223 0.7120 0.6428; neighbours 2 Si at 1.65–1.66 Å, 1 Mg at 2.23 Å
Volume 51.9 Å³ per formula unit, formation energy -16.12 eV per formula unit

---

### Mg3Si4O12
Space group Cc (No. 9), 76 atoms in the conventional cell
Cell: a = 5.380 Å, b = 9.078 Å, c = 18.921 Å, β = 96.17 °
Mg ×4 at 0.0323 0.0065 0.4998; neighbours 6 O at 1.91–2.19 Å
Mg ×4 at 0.4679 0.8192 0.5004; neighbours 6 O at 1.91–2.19 Å
Mg ×4 at 0.5000 0.1628 0.4999; neighbours 6 O at 2.05–2.25 Å
Si ×4 at 0.2293 0.8213 0.6472; neighbours 4 O at 1.61–1.63 Å
Si ×4 at 0.2704 0.0045 0.3527; neighbours 4 O at 1.61–1.63 Å
Si ×4 at 0.2307 0.1572 0.6472; neighbours 4 O at 1.62 Å
Si ×4 at 0.7697 0.1686 0.3529; neighbours 4 O at 1.62 Å
O ×4 at 0.7185 0.9594 0.5339; neighbours 3 Mg at 1.91–2.25 Å
O ×4 at 0.7813 0.8666 0.4661; neighbours 3 Mg at 1.91–2.25 Å
O ×4 at 0.1968 0.8200 0.5605; neighbours 1 Si at 1.63 Å, 3 Mg at 1.94–2.18 Å
O ×4 at 0.3026 0.0058 0.4394; neighbours 1 Si at 1.63 Å, 3 Mg at 1.94–2.18 Å
O ×4 at 0.2017 0.1546 0.5608; neighbours 1 Si at 1.63 Å, 3 Mg at 1.93–2.19 Å
O ×4 at 0.7990 0.1711 0.4394; neighbours 1 Si at 1.63 Å, 3 Mg at 1.93–2.19 Å
O ×4 at 0.4963 0.2331 0.6747; neighbours 2 Si at 1.62 Å
O ×4 at 0.5041 0.0926 0.3256; neighbours 2 Si at 1.62 Å
O ×4 at 0.4948 0.7439 0.6739; neighbours 2 Si at 1.62 Å
O ×4 at 0.5055 0.5826 0.3258; neighbours 2 Si at 1.62 Å
O ×4 at 0.2315 0.9889 0.6757; neighbours 2 Si at 1.61 Å
O ×4 at 0.2679 0.8368 0.3243; neighbours 2 Si at 1.61 Å
Volume 229.7 Å³ per formula unit, formation energy -56.09 eV per formula unit

---

### Mg10Si3O18
Space group Pnnm (No. 58), 62 atoms in the conventional cell
Cell: a = 5.067 Å, b = 13.959 Å, c = 8.623 Å
Mg ×4 at 0.3285 0.6704 0.5000; neighbours 6 O at 1.98–2.28 Å
Mg ×4 at 0.0000 0.5000 0.8456; neighbours 6 O at 2.04–2.13 Å
Mg ×8 at 0.1483 0.3271 0.6772; neighbours 6 O at 1.97–2.17 Å
Mg ×4 at 0.5000 0.5000 0.6814; neighbours 6 O at 2.04–2.15 Å
Si ×2 at 0.0000 0.5000 0.5000; neighbours 6 O at 1.78–1.87 Å
Si ×4 at 0.5033 0.6254 0.0000; neighbours 4 O at 1.62–1.66 Å
O ×8 at 0.5137 0.7426 0.6657; neighbours 3 Mg at 1.97 Å
O ×4 at 0.0022 0.7562 0.5000; neighbours 1 Si at 1.65 Å, 3 Mg at 2.04–2.07 Å
O ×4 at 0.6988 0.5774 0.5000; neighbours 1 Si at 1.87 Å, 5 Mg at 2.15–2.28 Å
O ×8 at 0.1459 0.5728 0.6464; neighbours 1 Si at 1.78 Å, 4 Mg at 2.06–2.13 Å
O ×8 at 0.6638 0.5901 0.8417; neighbours 1 Si at 1.66 Å, 3 Mg at 2.04–2.12 Å
O ×4 at 0.2059 0.5821 0.0000; neighbours 1 Si at 1.62 Å, 2 Mg at 2.04 Å
Volume 305.0 Å³ per formula unit, formation energy -87.28 eV per formula unit

---

### MgSiO3
Space group Pnma (No. 62), 20 atoms in the conventional cell
Cell: a = 4.910 Å, b = 6.865 Å, c = 4.752 Å
Mg ×4 at 0.0571 0.2500 0.5150; neighbours 8 O at 2.01–2.42 Å
Si ×4 at 0.5000 0.5000 0.5000; neighbours 6 O at 1.78–1.79 Å
O ×8 at 0.7013 0.9467 0.1963; neighbours 2 Si at 1.78 Å, 3 Mg at 2.04–2.42 Å
O ×4 at 0.9659 0.2500 0.1033; neighbours 2 Si at 1.79 Å, 2 Mg at 2.01–2.08 Å
Volume 40.1 Å³ per formula unit, formation energy -15.18 eV per formula unit

---

### MgSiO3
Space group Pc (No. 7), 80 atoms in the conventional cell
Cell: a = 18.445 Å, b = 8.738 Å, c = 5.243 Å, β = 94.51 °
Mg ×2 at 0.8137 0.9027 0.7504; neighbours 6 O at 1.99–2.16 Å
Mg ×2 at 0.8131 0.2580 0.7485; neighbours 5 O at 1.98–2.23 Å
Mg ×2 at 0.5642 0.4021 0.6240; neighbours 6 O at 2.00–2.19 Å
Mg ×2 at 0.5625 0.7599 0.6266; neighbours 6 O at 2.02–2.30 Å
Mg ×2 at 0.3116 0.9029 0.1939; neighbours 6 O at 2.00–2.17 Å
Mg ×2 at 0.3114 0.2616 0.1931; neighbours 6 O at 2.03–2.29 Å
Mg ×2 at 0.0611 0.5970 0.2654; neighbours 6 O at 1.99–2.17 Å
Mg ×2 at 0.0620 0.7592 0.7637; neighbours 5 O at 1.99–2.26 Å
Si ×2 at 0.9612 0.0889 0.6313; neighbours 4 O at 1.59–1.66 Å
Si ×2 at 0.9144 0.5888 0.5704; neighbours 4 O at 1.58–1.67 Å
Si ×2 at 0.7117 0.4106 0.3241; neighbours 4 O at 1.59–1.66 Å
Si ×2 at 0.6667 0.0884 0.8669; neighbours 4 O at 1.58–1.66 Å
Si ×2 at 0.4163 0.4097 0.9186; neighbours 4 O at 1.59–1.66 Å
Si ×2 at 0.4584 0.9095 0.8982; neighbours 4 O at 1.59–1.66 Å
Si ×2 at 0.1639 0.9099 0.4881; neighbours 4 O at 1.59–1.66 Å
Si ×2 at 0.2080 0.5901 0.9706; neighbours 4 O at 1.59–1.66 Å
O ×2 at 0.8734 0.0910 0.5998; neighbours 1 Si at 1.62 Å, 3 Mg at 2.03–2.16 Å
O ×2 at 0.0015 0.2429 0.5616; neighbours 1 Si at 1.59 Å, 2 Mg at 1.99–2.03 Å
O ×2 at 0.9889 0.9605 0.4273; neighbours 2 Si at 1.65 Å
O ×2 at 0.0019 0.5882 0.5873; neighbours 1 Si at 1.61 Å, 3 Mg at 2.04–2.13 Å
O ×2 at 0.8848 0.4642 0.7748; neighbours 2 Si at 1.65–1.67 Å, 1 Mg at 2.23 Å
O ×2 at 0.8743 0.2522 0.0863; neighbours 1 Si at 1.58 Å, 2 Mg at 1.99–2.02 Å
O ×2 at 0.6237 0.5921 0.8071; neighbours 1 Si at 1.62 Å, 3 Mg at 2.04–2.17 Å
O ×2 at 0.7530 0.2580 0.4180; neighbours 1 Si at 1.59 Å, 2 Mg at 1.98–2.04 Å
O ×2 at 0.7388 0.5407 0.5419; neighbours 2 Si at 1.65 Å
O ×2 at 0.7543 0.9106 0.3958; neighbours 1 Si at 1.61 Å, 3 Mg at 2.02–2.14 Å
O ×2 at 0.6234 0.2435 0.8221; neighbours 1 Si at 1.58 Å, 2 Mg at 2.00–2.02 Å
O ×2 at 0.6389 0.9614 0.6493; neighbours 2 Si at 1.64–1.66 Å, 1 Mg at 2.25 Å
O ×2 at 0.5037 0.5920 0.4367; neighbours 1 Si at 1.61 Å, 3 Mg at 2.04–2.19 Å
O ×2 at 0.3731 0.2526 0.8896; neighbours 1 Si at 1.59 Å, 2 Mg at 2.00–2.03 Å
O ×2 at 0.3874 0.5304 0.6928; neighbours 2 Si at 1.64 Å, 1 Mg at 2.29 Å
O ×2 at 0.3708 0.9075 0.8797; neighbours 1 Si at 1.61 Å, 3 Mg at 2.04–2.17 Å
O ×2 at 0.5011 0.2479 0.4286; neighbours 1 Si at 1.59 Å, 2 Mg at 2.01 Å
O ×2 at 0.4870 0.9692 0.6234; neighbours 2 Si at 1.64 Å, 1 Mg at 2.30 Å
O ×2 at 0.2513 0.9095 0.5071; neighbours 1 Si at 1.61 Å, 3 Mg at 2.05–2.17 Å
O ×2 at 0.1237 0.2503 0.9606; neighbours 1 Si at 1.59 Å, 2 Mg at 1.99–2.03 Å
O ×2 at 0.1334 0.9697 0.7617; neighbours 2 Si at 1.65 Å, 1 Mg at 2.26 Å
O ×2 at 0.1206 0.5911 0.9520; neighbours 1 Si at 1.61 Å, 3 Mg at 2.03–2.17 Å
O ×2 at 0.2497 0.7486 0.9977; neighbours 1 Si at 1.59 Å, 2 Mg at 2.00–2.03 Å
O ×2 at 0.2371 0.5297 0.6971; neighbours 2 Si at 1.64 Å, 1 Mg at 2.28 Å
Volume 52.6 Å³ per formula unit, formation energy -16.12 eV per formula unit

---

### Mg2SiO4
Space group Imma (No. 74), 56 atoms in the conventional cell
Cell: a = 5.676 Å, b = 11.391 Å, c = 8.212 Å
Mg ×4 at 0.5000 0.0000 0.0000; neighbours 6 O at 2.04–2.10 Å
Mg ×4 at 0.5000 0.7500 0.0288; neighbours 6 O at 2.02–2.08 Å
Mg ×8 at 0.7500 0.8724 0.7500; neighbours 6 O at 2.01–2.11 Å
Si ×8 at 0.0000 0.3802 0.8830; neighbours 4 O at 1.63–1.70 Å
O ×16 at 0.2392 0.6227 0.0073; neighbours 1 Si at 1.63 Å, 3 Mg at 2.04–2.11 Å
O ×8 at 0.0000 0.0096 0.7551; neighbours 1 Si at 1.64 Å, 3 Mg at 2.10 Å
O ×4 at 0.5000 0.7500 0.7824; neighbours 5 Mg at 2.01–2.02 Å
O ×4 at 0.0000 0.2500 0.7825; neighbours 2 Si at 1.70 Å, 1 Mg at 2.08 Å
Volume 66.4 Å³ per formula unit, formation energy -22.41 eV per formula unit

---

### Mg17Si20O60
Space group C2/m (No. 12), 194 atoms in the conventional cell
Cell: a = 5.224 Å, b = 45.521 Å, c = 9.419 Å, β = 90.17 °
Mg ×4 at 0.5000 0.7362 0.5000; neighbours 6 O at 1.94–2.15 Å
Mg ×4 at 0.0000 0.6971 0.5000; neighbours 6 O at 2.05–2.24 Å
Mg ×4 at 0.5000 0.6578 0.5000; neighbours 6 O at 1.96–2.13 Å
Mg ×4 at 0.0000 0.6270 0.5000; neighbours 6 O at 1.98–2.11 Å
Mg ×4 at 0.5000 0.5930 0.5000; neighbours 6 O at 2.02–2.28 Å
Mg ×4 at 0.0000 0.5398 0.0000; neighbours 6 O at 1.97–2.11 Å
Mg ×4 at 0.5000 0.5714 0.0000; neighbours 6 O at 1.98–2.10 Å
Mg ×2 at 0.0000 0.0000 0.0000; neighbours 6 O at 2.08–2.25 Å
Mg ×4 at 0.0000 0.6052 0.0000; neighbours 6 O at 2.02–2.30 Å
Si ×8 at 0.1488 0.7328 0.2104; neighbours 4 O at 1.61 Å
Si ×8 at 0.1727 0.6654 0.2156; neighbours 4 O at 1.61–1.64 Å
Si ×8 at 0.6724 0.6305 0.2063; neighbours 4 O at 1.59–1.66 Å
Si ×8 at 0.6741 0.5334 0.2816; neighbours 4 O at 1.61–1.64 Å
Si ×8 at 0.1732 0.5681 0.2929; neighbours 4 O at 1.59–1.66 Å
O ×8 at 0.5889 0.6972 0.4320; neighbours 3 Mg at 1.94–2.24 Å
O ×8 at 0.8987 0.7501 0.1532; neighbours 2 Si at 1.61 Å
O ×8 at 0.1479 0.7326 0.3826; neighbours 1 Si at 1.62 Å, 3 Mg at 1.96–2.15 Å
O ×8 at 0.1405 0.6988 0.1592; neighbours 2 Si at 1.62 Å
O ×8 at 0.1495 0.6630 0.3856; neighbours 1 Si at 1.61 Å, 3 Mg at 2.05–2.13 Å
O ×8 at 0.4396 0.6520 0.1600; neighbours 2 Si at 1.61 Å
O ×8 at 0.9450 0.6449 0.1483; neighbours 2 Si at 1.64–1.66 Å, 1 Mg at 2.30 Å
O ×8 at 0.6696 0.6273 0.3782; neighbours 1 Si at 1.63 Å, 3 Mg at 2.01–2.13 Å
O ×8 at 0.6802 0.6007 0.1189; neighbours 1 Si at 1.59 Å, 2 Mg at 1.98–2.02 Å
O ×4 at 0.0875 0.5000 0.0684; neighbours 1 O at 1.58 Å, 3 Mg at 1.97–2.25 Å
O ×8 at 0.6519 0.5355 0.1118; neighbours 1 Si at 1.61 Å, 3 Mg at 2.08–2.11 Å
O ×8 at 0.1694 0.5710 0.1212; neighbours 1 Si at 1.62 Å, 3 Mg at 2.02–2.12 Å
O ×8 at 0.1793 0.5977 0.3811; neighbours 1 Si at 1.59 Å, 2 Mg at 1.98–2.02 Å
O ×8 at 0.9428 0.5462 0.3391; neighbours 2 Si at 1.61 Å
O ×8 at 0.4488 0.5540 0.3502; neighbours 2 Si at 1.64–1.66 Å, 1 Mg at 2.28 Å
O ×4 at 0.6343 0.5000 0.3345; neighbours 2 Si at 1.62 Å
Volume 1119.9 Å³ per formula unit, formation energy -298.12 eV per formula unit

---

### Mg2SiO4
Space group R3m (No. 160), 210 atoms in the conventional cell
Cell: a = 5.679 Å, c = 70.270 Å
Mg ×3 at 0.3333 0.6667 0.3197; neighbours 4 O at 1.86–1.94 Å
Mg ×9 at 0.8369 0.6737 0.2914; neighbours 6 O at 1.91–2.12 Å
Mg ×3 at 0.0000 0.0000 0.2505; neighbours 4 O at 1.85–1.94 Å
Mg ×9 at 0.5023 0.0045 0.2239; neighbours 6 O at 2.00–2.08 Å
Mg ×9 at 0.1669 0.3339 0.1579; neighbours 6 O at 2.05–2.08 Å
Mg ×3 at 0.3333 0.6667 0.1911; neighbours 6 O at 2.05–2.09 Å
Mg ×9 at 0.8332 0.6665 0.0920; neighbours 6 O at 2.03–2.06 Å
Mg ×3 at 0.0000 0.0000 0.1249; neighbours 6 O at 2.05–2.06 Å
Mg ×9 at 0.5005 0.0010 0.0263; neighbours 6 O at 1.88–2.14 Å
Mg ×3 at 0.6667 0.3333 0.0587; neighbours 6 O at 2.05–2.07 Å
Si ×3 at 0.6667 0.3333 0.3322; neighbours 4 O at 1.65–1.72 Å
Si ×3 at 0.3333 0.6667 0.2648; neighbours 4 O at 1.63–1.72 Å
Si ×3 at 0.0000 0.0000 0.3223; neighbours 6 O at 1.69–2.07 Å
Si ×3 at 0.0000 0.0000 0.1995; neighbours 4 O at 1.65 Å
Si ×3 at 0.6667 0.3333 0.2548; neighbours 6 O at 1.68–2.08 Å
Si ×3 at 0.6667 0.3333 0.1825; neighbours 4 O at 1.64–1.66 Å
Si ×3 at 0.3333 0.6667 0.1168; neighbours 4 O at 1.66 Å
Si ×3 at 0.3333 0.6667 0.0672; neighbours 4 O at 1.66 Å
Si ×3 at 0.0000 0.0000 0.0514; neighbours 4 O at 1.64–1.66 Å
Si ×3 at 0.6667 0.3333 0.1333; neighbours 4 O at 1.65 Å
O ×9 at 0.1479 0.8521 0.3102; neighbours 1 Si at 1.69 Å, 3 Mg at 1.94–2.02 Å
O ×3 at 0.0000 0.0000 0.2768; neighbours 4 Mg at 1.85–1.91 Å
O ×9 at 0.4985 0.9969 0.2727; neighbours 2 Si at 1.72–2.08 Å, 2 Mg at 2.12 Å
O ×9 at 0.8118 0.1882 0.2421; neighbours 1 Si at 1.68 Å, 3 Mg at 1.94–2.00 Å
O ×3 at 0.6667 0.3333 0.3088; neighbours 1 Si at 1.65 Å, 3 Mg at 2.07 Å
O ×3 at 0.6667 0.3333 0.2058; neighbours 1 Si at 1.64 Å, 3 Mg at 2.06 Å
O ×9 at 0.1579 0.3157 0.2078; neighbours 1 Si at 1.66 Å, 3 Mg at 2.04–2.09 Å
O ×9 at 0.5068 0.4932 0.1749; neighbours 1 Si at 1.66 Å, 3 Mg at 2.05 Å
O ×3 at 0.3333 0.6667 0.2416; neighbours 1 Si at 1.63 Å, 3 Mg at 2.08 Å
O ×3 at 0.3333 0.6667 0.1404; neighbours 1 Si at 1.66 Å, 3 Mg at 2.05 Å
O ×9 at 0.8256 0.6512 0.1413; neighbours 1 Si at 1.66 Å, 3 Mg at 2.05–2.06 Å
O ×9 at 0.1743 0.8257 0.1090; neighbours 1 Si at 1.66 Å, 3 Mg at 2.05–2.06 Å
O ×3 at 0.0000 0.0000 0.1760; neighbours 1 Si at 1.65 Å, 3 Mg at 2.08 Å
O ×3 at 0.0000 0.0000 0.0750; neighbours 1 Si at 1.66 Å, 3 Mg at 2.03 Å
O ×9 at 0.4922 0.9844 0.0751; neighbours 1 Si at 1.66 Å, 3 Mg at 2.05–2.07 Å
O ×9 at 0.8436 0.1564 0.0433; neighbours 1 Si at 1.64 Å, 3 Mg at 2.05–2.07 Å
O ×3 at 0.6667 0.3333 0.1097; neighbours 1 Si at 1.65 Å, 3 Mg at 2.06 Å
O ×3 at 0.6667 0.3333 0.0129; neighbours 4 Mg at 1.86–1.88 Å
O ×9 at 0.1656 0.3313 0.0068; neighbours 2 Si at 1.72–2.07 Å, 2 Mg at 2.14 Å
O ×3 at 0.3333 0.6667 0.0435; neighbours 1 Si at 1.67 Å, 3 Mg at 2.04 Å
Volume 65.4 Å³ per formula unit, formation energy -21.80 eV per formula unit
Same arrangement of atoms: CdEr2S4